# RbN polymorphs (calculated, ±7 meV/atom)

a) Fm-3m, 55.1 Å³ per formula unit, energy above the lowest 31 meV/atom; a = 6.041 Å
   Rb (0.500, 0.500, 0.000): 6 N at 3.02 Å
   N (0.000, 0.000, 0.500): 6 Rb at 3.02 Å

b) Pm-3m, 44.8 Å³ per formula unit, energy above the lowest 0 meV/atom; a = 3.553 Å
   Rb (0.000, 0.000, 0.000): 8 N at 3.08 Å
   N (0.500, 0.500, 0.500): 8 Rb at 3.08 Å

c) Immm, 54.9 Å³ per formula unit, energy above the lowest 29 meV/atom; a = 4.116 Å, b = 4.548 Å, c = 5.869 Å
   Rb (0.500, 0.000, 0.000): 6 N at 2.93–3.07 Å
   N (0.000, 0.500, 0.000): 6 Rb at 2.93–3.07 Å

* * *

# RbN3 polymorphs (±3 kJ/mol)

1) Amm2, 70.8 Å³ per formula unit, energy above the lowest 287.3 kJ/mol; a = 3.847 Å, b = 6.586 Å, c = 5.586 Å
   Rb (0.000, 0.000, 0.524): 12 N at 3.04–3.68 Å
   N (0.500, 0.000, 0.963): 2 N at 1.29 Å, 4 Rb at 3.12–3.68 Å
   N (0.500, 0.634, 0.632): 1 N at 1.29 Å, 4 Rb at 3.04–3.14 Å
2) I4/mcm, 71.9 Å³ per formula unit, energy above the lowest 0.0 kJ/mol; a = 6.227 Å, c = 7.416 Å
   Rb (0.000, 0.000, 0.750): 16 N at 3.05–3.62 Å
   N (0.500, 0.000, 0.000): 2 N at 1.18 Å, 8 Rb at 3.62 Å
   N (0.134, 0.634, 0.000): 1 N at 1.18 Å, 4 Rb at 3.05 Å
3) P4/mmm, 75.3 Å³ per formula unit, energy above the lowest 8.4 kJ/mol; a = 3.694 Å, c = 5.518 Å
   Rb (0.500, 0.500, 0.500): 16 N at 3.05–3.80 Å
   N (0.000, 0.000, 0.214): 1 N at 1.18 Å, 4 Rb at 3.05 Å
   N (0.000, 0.000, 0.000): 2 N at 1.18 Å, 8 Rb at 3.80 Å